Crystal structures of Al2H12Se3O15 (calculated, machine-learned potential, ±5 kcal/mol)

A) P31c, 394.6 Å³ per formula unit, energy above the lowest 26.7 kcal/mol; a = 9.424 Å, c = 10.256 Å
   Al: 6 O at 1.82–1.97 Å
   H: 1 O at 0.96–0.99 Å
   Se: 3 O at 1.67 Å
   O: 0 to 1 Se at 1.67 Å, 0 to 1 Al at 1.82–1.97 Å, 0 to 2 H at 0.96–0.99 Å
B) P-62c, 353.8 Å³ per formula unit, energy above the lowest 0.0 kcal/mol; a = 8.740 Å, c = 10.696 Å
   Al: 6 O at 1.88–1.90 Å
   H: 1 O at 0.98 Å
   Se: 3 O at 1.66–1.71 Å
   O: 0 to 2 H at 0.98 Å, 0 to 1 Al at 1.88–1.90 Å, 0 to 1 Se at 1.66–1.71 Å

* * *

Crystal structures of Al2H18SO15 (±7 meV/atom)

A) P2_1/c, 365.3 Å³ per formula unit, relative energy 251 meV/atom; a = 7.000 Å, b = 19.343 Å, c = 12.217 Å, β = 118.0 °
   Al: 4 O at 1.67–1.83 Å
   H: 0 to 1 O at 0.97–1.01 Å
   S: 4 O at 1.46–1.49 Å
   O: 0 to 1 S at 1.46–1.49 Å, 0 to 1 O at 1.21 Å, 0 to 2 Al at 1.67–1.83 Å, 0 to 2 H at 0.97–1.01 Å
B) P2_1/c, 352.9 Å³ per formula unit, relative energy 253 meV/atom; a = 7.142 Å, b = 19.348 Å, c = 12.106 Å, β = 122.5 °
   Al: 4 O at 1.67–1.84 Å
   H: 0 to 1 O at 0.97–1.03 Å, 0 to 1 H at 0.74 Å
   S: 4 O at 1.44–1.51 Å
   O: 0 to 1 S at 1.44–1.51 Å, 0 to 1 O at 1.21 Å, 0 to 2 Al at 1.67–1.84 Å, 0 to 2 H at 0.97–1.03 Å
C) P2_1/c, 317.1 Å³ per formula unit, relative energy 0 meV/atom; a = 7.415 Å, b = 15.725 Å, c = 11.638 Å, β = 110.8 °
   Al: 6 O at 1.82–2.03 Å
   H: 1 O at 0.96–0.99 Å
   S: 4 O at 1.47 Å
   O: 0 to 1 S at 1.47 Å, 0 to 2 H at 0.96–0.99 Å, 0 to 3 Al at 1.82–2.03 Å

* * *

Crystal structures of Al2Mo2O7 (±7 kJ/mol)

a) P1, 112.6 Å³ per formula unit, energy above the lowest 0.0 kJ/mol
   Al: 5 to 6 O at 1.72–2.22 Å
   Mo: 5 to 6 O at 1.83–2.29 Å, 0 to 2 Mo at 2.52–2.76 Å
   O: 0 to 3 Al at 1.72–2.22 Å, 0 to 2 Mo at 1.83–2.29 Å
b) Cm, 112.5 Å³ per formula unit, energy above the lowest 27.9 kJ/mol
   Al: 5 O at 1.77–2.02 Å
   Mo: 5 to 6 O at 1.76–2.59 Å, 0 to 2 Mo at 2.81–2.84 Å
   O: 0 to 3 Al at 1.77–2.02 Å, 0 to 2 Mo at 1.76–2.59 Å